Relaxed crystal structures (computed, from a machine-learned potential, ±1.2 kcal/mol per atom)

### Lu3Pt4
Space group R-3 (No. 148), 42 atoms in the conventional cell
Cell: a = 12.803 Å, c = 5.588 Å
Lu ×18; neighbours 9 Pt at 2.79–3.21 Å, 9 Lu at 3.33–4.32 Å
Pt ×3; neighbours 2 Pt at 2.79 Å, 6 Lu at 2.81 Å
Pt ×3; neighbours 8 Pt at 2.79–3.39 Å, 6 Lu at 2.90 Å
Pt ×18; neighbours 7 Lu at 2.79–3.21 Å, 4 Pt at 2.86–3.39 Å
Volume 132.2 Å³ per formula unit, formation energy -194 kcal/mol
Same arrangement of atoms: Dy3Pd4, Ho3Pd4, Tm3Pd4, Lu3Pd4

---

### Lu2RuPt
Space group Fm-3m (No. 225), 16 atoms in the conventional cell
Cell: a = 6.672 Å
Lu ×8; neighbours 4 Ru at 2.89 Å, 4 Pt at 2.89 Å, 6 Lu at 3.34 Å
Ru ×4; neighbours 8 Lu at 2.89 Å, 6 Pt at 3.34 Å
Pt ×4; neighbours 8 Lu at 2.89 Å, 6 Ru at 3.34 Å
Volume 74.3 Å³ per formula unit, formation energy -80 kcal/mol
Same arrangement of atoms: TiCrTc2, TaOs2Al, MgEr2Os, MgHo2Ru